Relaxed crystal structures (calculated, ±0.05 eV per atom)

### LiCu2Ge
Space group Fm-3m (No. 225), 16 atoms in the conventional cell
Cell: a = 5.841 Å
Li ×4 at 0.0000 0.5000 0.5000; neighbours 8 Cu at 2.53 Å, 6 Ge at 2.92 Å
Cu ×8 at 0.2500 0.2500 0.7500; neighbours 4 Li at 2.53 Å, 4 Ge at 2.53 Å, 6 Cu at 2.92 Å
Ge ×4 at 0.5000 0.0000 0.0000; neighbours 8 Cu at 2.53 Å, 6 Li at 2.92 Å
Volume 49.8 Å³ per formula unit, formation energy -0.82 eV per formula unit

---

### PrHoTl2
Space group Fm-3m (No. 225), 16 atoms in the conventional cell
Cell: a = 7.591 Å
Pr ×4 at 0.5000 0.0000 0.5000; neighbours 8 Tl at 3.29 Å, 6 Ho at 3.80 Å
Ho ×4 at 0.0000 0.5000 0.0000; neighbours 8 Tl at 3.29 Å, 6 Pr at 3.80 Å
Tl ×8 at 0.7500 0.2500 0.2500; neighbours 4 Ho at 3.29 Å, 4 Pr at 3.29 Å
Volume 109.3 Å³ per formula unit, formation energy -2.17 eV per formula unit

---

### CuPbErS3
Space group Cmcm (No. 63), 24 atoms in the conventional cell
Cell: a = 3.883 Å, b = 12.809 Å, c = 10.050 Å
Er ×4 at 0.0000 0.0000 0.0000; neighbours 6 S at 2.70 Å
Cu ×4 at 0.5000 0.0308 0.7500; neighbours 4 S at 2.32–2.38 Å
Pb ×4 at 0.0000 0.2471 0.7500; neighbours 8 S at 2.97–3.48 Å
S ×8 at 0.5000 0.1384 0.9362; neighbours 1 Cu at 2.32 Å, 2 Er at 2.71 Å, 3 Pb at 3.04–3.48 Å
S ×4 at 0.5000 0.4228 0.7500; neighbours 2 Cu at 2.38 Å, 2 Er at 2.70 Å, 2 Pb at 2.97 Å
Volume 125.0 Å³ per formula unit, formation energy -7.66 eV per formula unit

---

### Ta3P
Space group P4_2/n (No. 86), 32 atoms in the conventional cell, origin choice 2
Cell: a = 10.121 Å, c = 5.022 Å
Ta ×8 at 0.8464 0.3395 0.2638; neighbours 2 P at 2.55–2.57 Å, 13 Ta at 2.66–4.20 Å
Ta ×8 at 0.2423 0.3950 0.4906; neighbours 4 P at 2.54–2.60 Å, 12 Ta at 2.83–4.20 Å
Ta ×8 at 0.9579 0.4438 0.7557; neighbours 3 P at 2.54–3.04 Å, 11 Ta at 2.83–3.45 Å
P ×8 at 0.2345 0.4575 0.9877; neighbours 9 Ta at 2.54–3.04 Å
Volume 64.3 Å³ per formula unit, formation energy -2.80 eV per formula unit